Relaxed crystal structure (computed, ±0.03 eV/atom)

### Cs2LiBr3
Space group Cmcm (No. 63), 24 atoms in the conventional cell
Cell: a = 4.370 Å, b = 24.030 Å, c = 7.967 Å
Cs ×4 at 0.0000 0.5040 0.7500
Cs ×4 at 0.0000 0.6767 0.2500
Li ×4 at 0.5000 0.6491 0.7500
Br ×8 at 0.5000 0.5874 0.0038
Br ×4 at 0.0000 0.7050 0.7500
Volume 209.2 Å³ per formula unit, formation energy -1.979 eV/atom


Crystal structures of Cs3LaBr6 (±1.5 kcal/mol)

A) P2_1/c, 410.3 Å³ per formula unit, relative energy 0.3 kcal/mol; a = 14.592 Å, b = 8.680 Å, c = 13.604 Å, β = 107.7 °
   Cs: 8 to 9 Br at 3.41–4.21 Å
   La: 6 Br at 2.89–2.96 Å
   Br: 1 La at 2.89–2.96 Å, 4 to 5 Cs at 3.41–4.21 Å
B) C2/c, 405.5 Å³ per formula unit, relative energy 0.0 kcal/mol; a = 28.259 Å, b = 8.567 Å, c = 13.563 Å, β = 98.9 °
   Cs: 8 to 10 Br at 3.50–4.65 Å
   La: 6 Br at 2.89–2.94 Å
   Br: 1 La at 2.89–2.94 Å, 4 to 5 Cs at 3.50–4.65 Å


Reactions of solids, 0 K

4 CsBr + ZrF4 -> 4 CsF + ZrBr4
Formation energies (kcal/mol): CsBr -96; ZrF4 -459; CsF -133; ZrBr4 -167.
ΔE = 4×(-133) + 1×(-167) − 4×(-96) − 1×(-459) = 144 ± 2 kcal/mol

2 LiF + K2Te -> Li2Te + 2 KF
Formation energies (kcal/mol): LiF -148.15; K2Te -82.02; Li2Te -83.11; KF -135.77.
ΔE = 1×(-83.11) + 2×(-135.77) − 2×(-148.15) − 1×(-82.02) ≈ 24 ± 5 kcal/mol

Ga2S3 + 2 YBr3 -> 2 GaBr3 + Y2S3
Formation energies (kcal/mol): Ga2S3 -100; YBr3 -199; GaBr3 -89; Y2S3 -281.
ΔE = 2×(-89) + 1×(-281) − 1×(-100) − 2×(-199) = 39 ± 7 kcal/mol


Relaxed crystal structures (±0.03 eV per atom)

CsSrBr3
Space group Pnma (No. 62), 20 atoms in the conventional cell
Cell: a = 8.393 Å, b = 11.641 Å, c = 8.075 Å
Cs ×4 at 0.4367 0.2500 0.0192; neighbours 9 Br at 3.59–4.60 Å
Sr ×4 at 0.0000 0.0000 0.0000; neighbours 6 Br at 2.99–3.01 Å
Br ×8 at 0.2027 0.0424 0.3009; neighbours 2 Sr at 3.01 Å, 3 Cs at 3.60–4.01 Å
Br ×4 at 0.5166 0.2500 0.5827; neighbours 2 Sr at 2.99 Å, 3 Cs at 3.59–4.60 Å
Volume 197.2 Å³ per formula unit, formation energy -11.57 eV per formula unit

---

CsSrBr3
Space group Cmcm (No. 63), 20 atoms in the conventional cell
Cell: a = 4.489 Å, b = 14.763 Å, c = 11.411 Å
Cs ×4 at 0.5000 0.2525 0.7500; neighbours 9 Br at 3.57–4.61 Å
Sr ×4 at 0.5000 0.0000 0.5000; neighbours 6 Br at 2.99–3.05 Å
Br ×8 at 0.5000 0.3649 0.4537; neighbours 2 Sr at 3.05 Å, 3 Cs at 3.67–3.77 Å
Br ×4 at 0.0000 0.4403 0.7500; neighbours 2 Sr at 2.99 Å, 3 Cs at 3.57–4.61 Å
Volume 189.0 Å³ per formula unit, formation energy -11.59 eV per formula unit

---

Cs3Tb2Br9
Space group R-3c (No. 167), 84 atoms in the conventional cell
Cell: a = 13.519 Å, c = 19.069 Å
Cs ×18 at 0.3288 0.3333 0.0833; neighbours 12 Br at 3.80–3.96 Å
Tb ×12 at 0.3333 0.6667 0.0186; neighbours 6 Br at 2.71–2.89 Å
Br ×36 at 0.5159 0.8419 0.2509; neighbours 1 Tb at 2.71 Å, 4 Cs at 3.80–3.94 Å
Br ×18 at 0.3333 0.5081 0.9167; neighbours 2 Tb at 2.89 Å, 4 Cs at 3.94–3.96 Å
Volume 503.0 Å³ per formula unit, formation energy -30.34 eV per formula unit

---

Cs2TeBr6
Space group Fm-3m (No. 225), 36 atoms in the conventional cell
Cell: a = 10.772 Å
Cs ×8 at 0.2500 0.7500 0.2500; neighbours 12 Br at 3.81 Å
Te ×4 at 0.5000 0.0000 0.0000; neighbours 6 Br at 2.69 Å
Br ×24 at 0.0000 0.0000 0.2501; neighbours 1 Te at 2.69 Å, 4 Cs at 3.81 Å
Volume 312.5 Å³ per formula unit, formation energy -10.95 eV per formula unit

---

CsTiBr3
Space group P6_3/mmc (No. 194), 10 atoms in the conventional cell
Cell: a = 7.555 Å, c = 6.352 Å
Cs ×2 at 0.3333 0.6667 0.7500; neighbours 12 Br at 3.78–3.87 Å
Ti ×2 at 0.0000 0.0000 0.0000; neighbours 6 Br at 2.68 Å
Br ×6 at 0.8355 0.6710 0.7500; neighbours 2 Ti at 2.68 Å, 4 Cs at 3.78–3.87 Å
Volume 157.0 Å³ per formula unit, formation energy -8.47 eV per formula unit

---

CsTlBr3
Space group Fm-3m (No. 225), 40 atoms in the conventional cell
Cell: a = 11.496 Å
Cs ×8 at 0.2500 0.2500 0.7500; neighbours 12 Br at 4.07 Å
Tl ×4 at 0.0000 0.5000 0.0000; neighbours 6 Br at 3.04 Å
Tl ×4 at 0.0000 0.0000 0.0000; neighbours 6 Br at 2.71 Å
Br ×24 at 0.7357 0.5000 0.0000; neighbours 2 Tl at 2.71–3.04 Å, 4 Cs at 4.07 Å
Volume 189.9 Å³ per formula unit, formation energy -6.20 eV per formula unit


Mixtures of solids and their lowest-energy products at 0 K

CsBr + W: no products of lower energy found
OsTe2 + CaTe: no products of lower energy found
MnS + Sr = Mn + SrS   -62 ± 2 kcal/mol
DyN + Cr: no products of lower energy found
BaO + V2O5 = BaV2O6   -60 ± 3 kcal/mol
PtF4 + Au: no products of lower energy found
6 AsF3 + 11 Co = 2 CoAs3 + 9 CoF2   -265 ± 16 kcal/mol
SbCl3 + Os: no products of lower energy found
SnTe + CdTe: no products of lower energy found
12 CuTe + 4 Cr = Cu + 4 Cu2Te + Cr4Cu3Te8   -77 ± 20 kcal/mol


Reactions of solids, 0 K

2 CsBr + BeO = Cs2O + BeBr2   171 ± 2 kcal/mol
6 SrTe + Hf3N4 = 2 Sr3N2 + 3 HfTe2   502 ± 15 kcal/mol
2 Sr3N2 + 3 HfTe2 = 6 SrTe + Hf3N4   -502 ± 15 kcal/mol
2 AgCl + SrF2 = 2 AgF + SrCl2   58 ± 1.2 kcal/mol
2 CaO + HfTe2 = 2 CaTe + HfO2   -71 ± 5 kcal/mol
2 Ga2Te3 + 3 HfF4 = 4 GaF3 + 3 HfTe2   195 ± 17 kcal/mol
3 BaF2 + 2 GaI3 = 3 BaI2 + 2 GaF3   -2 ± 3 kcal/mol
3 MgBr2 + 2 YI3 = 3 MgI2 + 2 YBr3   7 ± 3 kcal/mol